Relaxed crystal structures (calculated, ±0.7 kcal/mol per atom)

K2NaYI6
Space group Fm-3m (No. 225), 40 atoms in the conventional cell
Cell: a = 12.006 Å
K ×8 at 0.7500 0.7500 0.7500
Na ×4 at 0.5000 0.5000 0.5000
Y ×4 at 0.5000 0.0000 0.5000
I ×24 at 0.2474 0.0000 0.0000
Volume 432.7 Å³ per formula unit, formation energy -359 kcal/mol
Same arrangement of atoms: Ba2YReO6, Ca2MgWO6, Rb2CeAuCl6, K2HgYI6

K3Nd3I10
Space group P2_1 (No. 4), 32 atoms in the conventional cell
Cell: a = 8.903 Å, b = 14.140 Å, c = 9.768 Å, β = 90.40 °
K ×2 at 0.7056 0.8277 0.2499
K ×2 at 0.2032 0.6647 0.7454
K ×2 at 0.2096 0.6793 0.2531
Nd ×2 at 0.7131 0.8208 0.7457
Nd ×2 at 0.6662 0.5066 0.5006
Nd ×2 at 0.1755 0.9961 0.9937
I ×2 at 0.7076 0.9977 0.5144
I ×2 at 0.5900 0.3262 0.0151
I ×2 at 0.5858 0.5913 0.2002
I ×2 at 0.5792 0.5904 0.8016
I ×2 at 0.5642 0.2807 0.4861
I ×2 at 0.1925 0.4902 0.0156
I ×2 at 0.1042 0.1903 0.4889
I ×2 at 0.0816 0.9111 0.7089
I ×2 at 0.0857 0.9154 0.2799
I ×2 at 0.0735 0.2115 0.0105
Volume 614.9 Å³ per formula unit, formation energy -605 kcal/mol

RbK2NdI6
Space group Fm-3m (No. 225), 40 atoms in the conventional cell
Cell: a = 12.834 Å
K ×8 at 0.7500 0.2500 0.7500
Rb ×4 at 0.0000 0.0000 0.0000
Nd ×4 at 0.5000 0.0000 0.0000
I ×24 at 0.7379 0.0000 0.0000
Volume 528.5 Å³ per formula unit, formation energy -354 kcal/mol
Same arrangement of atoms: Na2AgGaI6, Na2CuSbCl6, Na2CuInCl6

KNiIO6
Space group P312 (No. 149), 9 atoms in the conventional cell
Cell: a = 4.947 Å, c = 5.972 Å
K ×1 at 0.0000 0.0000 0.0000
Ni ×1 at 0.3333 0.6667 0.5000
I ×1 at 0.6667 0.3333 0.5000
O ×6 at 0.3751 0.9987 0.6762
Volume 126.6 Å³ per formula unit, formation energy -175 kcal/mol

K2IO9
Space group P-1 (No. 2), 24 atoms in the conventional cell
Cell: a = 7.580 Å, b = 7.749 Å, c = 7.827 Å, α = 87.78 °, β = 61.18 °, γ = 86.31 °
K ×2 at 0.7063 0.0261 0.7572
K ×2 at 0.3106 0.6096 0.8523
I ×2 at 0.2317 0.1329 0.7454
O ×2 at 0.1078 0.0347 0.6353
O ×2 at 0.7402 0.0233 0.0963
O ×2 at 0.0834 0.3169 0.8747
O ×2 at 0.4736 0.1943 0.5671
O ×2 at 0.3085 0.3087 0.2880
O ×2 at 0.4537 0.2990 0.9597
O ×2 at 0.8543 0.3987 0.4160
O ×2 at 0.1440 0.6575 0.4396
O ×2 at 0.2877 0.3471 0.1315
Volume 201.0 Å³ per formula unit, formation energy -165 kcal/mol

K3IO5
Space group P4/nmm (No. 129), 18 atoms in the conventional cell, origin choice 2
Cell: a = 6.194 Å, c = 8.063 Å
K ×2 at 0.2500 0.2500 0.7916
K ×2 at 0.2500 0.7500 0.0000
K ×2 at 0.2500 0.7500 0.5000
I ×2 at 0.2500 0.2500 0.2594
O ×2 at 0.2500 0.2500 0.4814
O ×8 at 0.4557 0.4557 0.2122
Volume 154.7 Å³ per formula unit, formation energy -267 kcal/mol

Relaxed crystal structures (±0.03 eV per atom)

### KI2O6
Space group P2_1/c (No. 14), 72 atoms in the conventional cell
Cell: a = 6.925 Å, b = 7.727 Å, c = 22.017 Å, β = 100.38 °
K ×4 at 0.2561 0.8778 0.0072; neighbours 8 O at 2.70–2.85 Å
K ×4 at 0.1714 0.6726 0.1757; neighbours 8 O at 2.57–2.84 Å
I ×4 at 0.1589 0.1807 0.1471; neighbours 3 O at 1.78–1.85 Å
I ×4 at 0.2283 0.3795 0.9937; neighbours 4 O at 1.79–2.46 Å
I ×4 at 0.6749 0.4068 0.1463; neighbours 6 O at 1.76–2.18 Å
I ×4 at 0.6558 0.9357 0.1516; neighbours 3 O at 1.76–1.99 Å
O ×4 at 0.9884 0.3622 0.1524; neighbours 2 I at 1.85–2.18 Å, 1 K at 2.72 Å
O ×4 at 0.0173 0.0002 0.1637; neighbours 1 I at 1.78 Å, 1 K at 2.74 Å
O ×4 at 0.1173 0.1680 0.0634; neighbours 2 I at 1.81–2.46 Å, 2 K at 2.79–2.81 Å
O ×4 at 0.9832 0.3542 0.9525; neighbours 1 I at 1.79 Å, 2 K at 2.70–2.84 Å
O ×4 at 0.3120 0.5645 0.9463; neighbours 2 I at 1.92–2.07 Å, 1 K at 2.83 Å
O ×4 at 0.3535 0.1989 0.9679; neighbours 1 I at 1.79 Å, 2 K at 2.73–2.75 Å
O ×4 at 0.4149 0.4406 0.1250; neighbours 1 I at 1.80 Å, 1 K at 2.83 Å
O ×4 at 0.6969 0.3331 0.2228; neighbours 1 I at 1.76 Å, 1 K at 2.57 Å
O ×4 at 0.7601 0.6268 0.1586; neighbours 1 I at 1.80 Å, 1 K at 2.83 Å
O ×4 at 0.3921 0.9212 0.1313; neighbours 1 I at 1.80 Å, 2 K at 2.74 Å
O ×4 at 0.6850 0.9575 0.2323; neighbours 1 I at 1.76 Å, 1 K at 2.67 Å
O ×4 at 0.6526 0.1691 0.1129; neighbours 2 I at 1.97–1.99 Å, 1 K at 2.85 Å
Volume 144.9 Å³ per formula unit, formation energy -5.60 eV per formula unit

### KIO4
Space group I4_1/a (No. 88), 24 atoms in the conventional cell, origin choice 2
Cell: a = 5.698 Å, c = 12.393 Å
K ×4 at 0.0000 0.2500 0.1250; neighbours 8 O at 2.75–2.81 Å
I ×4 at 0.5000 0.2500 0.8750; neighbours 4 O at 1.77 Å
O ×16 at 0.2804 0.1158 0.9550; neighbours 1 I at 1.77 Å, 2 K at 2.75–2.81 Å
Volume 100.6 Å³ per formula unit, formation energy -4.87 eV per formula unit
Same arrangement of atoms: AgTcO4, LiBiF4, BiAsO4, CaSeO4